Crystal structures (computed, from a machine-learned potential, ±5 kJ/mol per atom)

### Cd2TlBi
Space group P1 (No. 1), 4 atoms in the conventional cell
Cell: a = 4.540 Å, b = 4.914 Å, c = 5.074 Å, α = 100.44 °, β = 99.96 °, γ = 101.31 °
Tl ×1 at 0.6444 0.8673 0.8185
Cd ×1 at 0.2205 0.9076 0.2955
Cd ×1 at 0.2787 0.3514 0.9597
Bi ×1 at 0.8565 0.3738 0.4263
Volume 106.6 Å³ per formula unit, formation energy 23 kJ/mol

### CaWO3
Space group Cm (No. 8), 10 atoms in the conventional cell
Cell: a = 5.614 Å, b = 5.526 Å, c = 3.939 Å, β = 90.15 °
Ca ×2 at 0.9949 0.5000 0.5148
W ×2 at 0.5284 0.5000 0.0103
O ×2 at 0.5333 0.5000 0.5102
O ×4 at 0.7814 0.2523 0.0097
Volume 61.1 Å³ per formula unit, formation energy −1185 kJ/mol

### Y14Ge4O29F5
Space group P1 (No. 1), 52 atoms in the conventional cell
Cell: a = 5.553 Å, b = 10.829 Å, c = 12.195 Å, α = 89.83 °, β = 89.94 °, γ = 79.00 °
Y ×1 at 0.0648 0.8287 0.8590
Y ×1 at 0.5596 0.3312 0.3587
Y ×1 at 0.9338 0.1691 0.8600
Y ×1 at 0.4417 0.6710 0.3582
Y ×1 at 0.9346 0.1697 0.1444
Y ×1 at 0.4407 0.6692 0.6435
Y ×1 at 0.0632 0.8283 0.1410
Y ×1 at 0.5551 0.3282 0.6431
Y ×1 at 0.9993 0.5002 0.5000
Y ×1 at 0.4992 0.9997 0.0001
Y ×1 at 0.3553 0.3229 0.9967
Y ×1 at 0.8606 0.8279 0.5011
Y ×1 at 0.6430 0.6768 0.0009
Y ×1 at 0.1365 0.1736 0.4960
Ge ×1 at 0.0013 0.4996 0.2237
Ge ×1 at 0.4978 0.9999 0.7235
Ge ×1 at 0.9957 0.4997 0.7768
Ge ×1 at 0.4973 0.9997 0.2771
O ×1 at 0.8159 0.8412 0.9995
O ×1 at 0.3107 0.3388 0.5003
O ×1 at 0.1812 0.1579 0.0019
O ×1 at 0.6875 0.6613 0.5007
O ×1 at 0.9297 0.6363 0.8565
O ×1 at 0.4309 0.1382 0.3545
O ×1 at 0.0605 0.3628 0.8569
O ×1 at 0.5563 0.8672 0.3625
O ×1 at 0.0620 0.3642 0.1415
O ×1 at 0.5607 0.8638 0.6427
O ×1 at 0.9314 0.6364 0.1437
O ×1 at 0.4368 0.1332 0.6386
O ×1 at 0.2367 0.5036 0.3209
O ×1 at 0.7376 0.0029 0.8192
O ×1 at 0.7589 0.4980 0.3187
O ×1 at 0.2585 0.9979 0.8198
O ×1 at 0.7567 0.4961 0.6814
O ×1 at 0.2524 0.9963 0.1843
O ×1 at 0.2367 0.5018 0.6818
O ×1 at 0.7337 0.0011 0.1796
O ×1 at 0.6852 0.1664 0.0019
O ×1 at 0.1902 0.6655 0.5010
O ×1 at 0.3133 0.8327 0.0003
O ×1 at 0.8077 0.3333 0.5012
O ×1 at 0.4487 0.5143 0.9965
O ×1 at 0.5764 0.3254 0.1692
O ×1 at 0.0798 0.8183 0.6718
O ×1 at 0.9205 0.1826 0.6718
O ×1 at 0.0738 0.8135 0.3283
F ×1 at 0.9946 0.0020 0.4930
F ×1 at 0.4296 0.6945 0.1747
F ×1 at 0.4258 0.6903 0.8280
F ×1 at 0.9227 0.1959 0.3264
F ×1 at 0.5673 0.3045 0.8270
Volume 719.9 Å³ per formula unit, formation energy −16772 kJ/mol

### Pb3Sm2Sn3S12
Space group Pmc2_1 (No. 26), 40 atoms in the conventional cell
Cell: a = 3.897 Å, b = 20.240 Å, c = 11.503 Å
Sm ×2 at 0.0000 0.5873 0.6465
Sm ×2 at 0.0000 0.1061 0.8271
Sn ×2 at 0.5000 0.2504 0.0031
Sn ×2 at 0.5000 0.0908 0.5189
Sn ×2 at 0.5000 0.5728 0.9930
Pb ×2 at 0.0000 0.2618 0.4060
Pb ×2 at 0.0000 0.0865 0.2071
Pb ×2 at 0.0000 0.3768 0.7699
S ×2 at 0.5000 0.1258 0.9989
S ×2 at 0.5000 0.3732 0.9772
S ×2 at 0.5000 0.4879 0.6835
S ×2 at 0.0000 0.7392 0.6465
S ×2 at 0.0000 0.2444 0.8510
S ×2 at 0.0000 0.1612 0.5998
S ×2 at 0.0000 0.0207 0.4356
S ×2 at 0.0000 0.5078 0.9333
S ×2 at 0.5000 0.1600 0.3381
S ×2 at 0.5000 0.0301 0.7092
S ×2 at 0.5000 0.6393 0.8062
S ×2 at 0.5000 0.3232 0.5984
Volume 453.7 Å³ per formula unit, formation energy −1904 kJ/mol

### Er3Co
Space group Pnma (No. 62), 16 atoms in the conventional cell
Cell: a = 6.920 Å, b = 9.160 Å, c = 6.152 Å
Er ×8 at 0.1759 0.5651 0.8273
Er ×4 at 0.0405 0.7500 0.3637
Co ×4 at 0.3863 0.7500 0.5438
Volume 97.5 Å³ per formula unit, formation energy −62 kJ/mol

### NaCaSc3S6O24
Space group P3 (No. 143), 105 atoms in the conventional cell
Cell: a = 8.697 Å, c = 22.823 Å
Na ×1 at 0.6667 0.3333 0.0051
Na ×1 at 0.3333 0.6667 0.8281
Na ×1 at 0.3333 0.6667 0.3311
Ca ×1 at 0.6667 0.3333 0.3629
Ca ×1 at 0.6667 0.3333 0.8595
Ca ×1 at 0.3333 0.6667 0.9745
Sc ×1 at 0.6667 0.3333 0.6511
Sc ×1 at 0.6667 0.3333 0.1531
Sc ×1 at 0.3333 0.6667 0.6786
Sc ×1 at 0.3333 0.6667 0.1827
Sc ×1 at 0.3333 0.6667 0.4785
Sc ×1 at 0.0000 0.0000 0.0219
Sc ×1 at 0.0000 0.0000 0.5216
Sc ×1 at 0.0000 0.0000 0.3102
Sc ×1 at 0.0000 0.0000 0.8120
S ×3 at 0.9697 0.3446 0.2528
S ×3 at 0.9671 0.6265 0.7510
S ×3 at 0.6208 0.6595 0.5811
S ×3 at 0.6282 0.9702 0.0827
S ×3 at 0.2856 0.9999 0.9166
S ×3 at 0.2659 0.2909 0.4159
O ×3 at 0.9081 0.3961 0.3040
O ×3 at 0.9000 0.5258 0.8045
O ×3 at 0.4515 0.2894 0.7029
O ×3 at 0.4705 0.1301 0.2002
O ×3 at 0.5535 0.7247 0.6284
O ×3 at 0.5348 0.8627 0.1344
O ×3 at 0.0966 0.6159 0.0307
O ×3 at 0.1179 0.4862 0.5282
O ×3 at 0.1723 0.9660 0.9684
O ×3 at 0.1593 0.2114 0.4687
O ×3 at 0.7813 0.9353 0.3634
O ×3 at 0.8310 0.7911 0.8653
O ×3 at 0.7376 0.1530 0.4145
O ×3 at 0.6921 0.5397 0.9288
O ×3 at 0.6060 0.4904 0.5978
O ×3 at 0.6690 0.1546 0.0925
O ×3 at 0.3748 0.5063 0.7354
O ×3 at 0.3167 0.8405 0.2435
O ×3 at 0.2973 0.8411 0.9042
O ×3 at 0.3260 0.4834 0.4171
O ×3 at 0.0286 0.8248 0.0766
O ×3 at 0.9834 0.1929 0.5709
O ×3 at 0.9506 0.1682 0.2596
O ×3 at 0.0117 0.8116 0.7586
Volume 498.3 Å³ per formula unit, formation energy −7956 kJ/mol

### Mo6H2N2Cl14O
Space group C2/c (No. 15), 100 atoms in the conventional cell
Cell: a = 19.235 Å, b = 14.997 Å, c = 8.948 Å, β = 116.78 °
Mo ×8 at 0.6583 0.2946 0.4979
Mo ×8 at 0.2917 0.7282 0.7320
Mo ×8 at 0.7081 0.1386 0.4581
H ×8 at 0.4876 0.4847 0.1569
N ×4 at 0.5000 0.8245 0.2500
N ×4 at 0.5000 0.0000 0.0000
Cl ×8 at 0.8347 0.0832 0.6767
Cl ×8 at 0.2426 0.8760 0.7520
Cl ×8 at 0.6639 0.1679 0.6735
Cl ×8 at 0.5875 0.2052 0.2431
Cl ×8 at 0.3459 0.6974 0.0196
Cl ×8 at 0.6517 0.9951 0.4040
Cl ×8 at 0.4553 0.6507 0.4951
O ×4 at 0.5000 0.5244 0.2500
Volume 576.0 Å³ per formula unit, formation energy −1173 kJ/mol

### K2MgMo2H4O10
Space group P-1 (No. 2), 19 atoms in the conventional cell
Cell: a = 5.842 Å, b = 6.429 Å, c = 7.644 Å, α = 110.39 °, β = 96.59 °, γ = 109.00 °
K ×2 at 0.3361 0.7060 0.2409
Mg ×1 at 0.0000 0.0000 0.0000
Mo ×2 at 0.3287 0.6661 0.7616
H ×2 at 0.9245 0.8678 0.2959
H ×2 at 0.1247 0.1291 0.3870
O ×2 at 0.3546 0.8208 0.6143
O ×2 at 0.2415 0.3544 0.6225
O ×2 at 0.6222 0.7689 0.9287
O ×2 at 0.0995 0.7040 0.8910
O ×2 at 0.0530 0.9827 0.2667
Volume 245.9 Å³ per formula unit, formation energy −3616 kJ/mol

* * *

Crystal structure (±0.03 eV/atom)

Rb2KTlBr6
Space group Fm-3m (No. 225), 40 atoms in the conventional cell
Cell: a = 11.419 Å
K ×4 at 0.0000 0.0000 0.0000; neighbours 6 Br at 3.02 Å
Rb ×8 at 0.7500 0.7500 0.2500; neighbours 12 Br at 4.04 Å
Tl ×4 at 0.0000 0.0000 0.5000; neighbours 6 Br at 2.69 Å
Br ×24 at 0.7354 0.5000 0.5000; neighbours 1 Tl at 2.69 Å, 1 K at 3.02 Å, 4 Rb at 4.04 Å
Volume 372.2 Å³ per formula unit, formation energy -1.383 eV/atom
Same arrangement of atoms: Cs2KAgF6, Ba2CoMoO6, Cs2CuCeCl6, Ba2YbRuO6